Relaxed crystal structure (computed, ±5 kJ/mol per atom)

SrCaH2B5ClO10
Space group P1 (No. 1), 20 atoms in the conventional cell
Cell: a = 6.362 Å, b = 6.431 Å, c = 6.573 Å, α = 76.90 °, β = 61.29 °, γ = 60.74 °
Sr ×1; neighbours 7 O at 2.51–3.01 Å, 2 Cl at 3.19–3.42 Å
Ca ×1; neighbours 7 O at 2.38–2.69 Å, 1 Cl at 2.71 Å
B ×1; neighbours 3 O at 1.35–1.37 Å
B ×1; neighbours 4 O at 1.46–1.48 Å
B ×1; neighbours 4 O at 1.44–1.53 Å
B ×1; neighbours 4 O at 1.44–1.48 Å
B ×1; neighbours 3 O at 1.35 Å
H ×1; neighbours 1 O at 0.98 Å
H ×1; neighbours 1 O at 0.98 Å
Cl ×1; neighbours 1 Ca at 2.71 Å, 2 Sr at 3.19–3.42 Å
O ×1; neighbours 2 B at 1.37–1.47 Å, 1 Sr at 2.51 Å
O ×1; neighbours 2 H at 0.98 Å, 1 Ca at 2.44 Å, 1 Sr at 2.69 Å
O ×1; neighbours 2 B at 1.35–1.47 Å, 1 Sr at 2.64 Å
O ×1; neighbours 2 B at 1.36–1.48 Å, 1 Ca at 2.45 Å
O ×1; neighbours 2 B at 1.47 Å, 1 Ca at 2.54 Å, 1 Sr at 2.61 Å
O ×1; neighbours 2 B at 1.44–1.46 Å, 1 Ca at 2.48 Å, 1 Sr at 3.01 Å
O ×1; neighbours 2 B at 1.35–1.47 Å, 1 Ca at 2.58 Å
O ×1; neighbours 2 B at 1.37–1.53 Å, 1 Sr at 2.54 Å
O ×1; neighbours 2 B at 1.44 Å, 1 Sr at 2.61 Å, 1 Ca at 2.69 Å
O ×1; neighbours 2 B at 1.36–1.48 Å, 1 Ca at 2.38 Å
Volume 205.7 Å³ per formula unit, formation energy -5231 kJ/mol